# Crystal structures (calculated, ±0.07 eV per atom)

### UAs
Space group Fm-3m (No. 225), 8 atoms in the conventional cell
Cell: a = 5.794 Å
U ×4; neighbours 6 As at 2.90 Å, 12 U at 4.10 Å
As ×4; neighbours 6 U at 2.90 Å
Volume 48.6 Å³ per formula unit, formation energy -2.34 eV per formula unit

### V5As3
Space group I4/mcm (No. 140), 32 atoms in the conventional cell
Cell: a = 9.446 Å, c = 4.928 Å
V ×16; neighbours 6 As at 2.50–2.80 Å, 9 V at 2.64–3.18 Å
V ×4; neighbours 10 V at 2.46–2.96 Å, 4 As at 2.51 Å
As ×8; neighbours 10 V at 2.50–2.80 Å
As ×4; neighbours 2 As at 2.46 Å, 8 V at 2.57 Å
Volume 109.9 Å³ per formula unit, formation energy -4.15 eV per formula unit

### V4As3
Space group Cmcm (No. 63), 56 atoms in the conventional cell
Cell: a = 3.371 Å, b = 13.686 Å, c = 17.962 Å
V ×4; neighbours 4 As at 2.50–2.58 Å, 10 V at 2.74–3.37 Å
V ×4; neighbours 6 As at 2.44–2.55 Å, 8 V at 3.18–3.37 Å
V ×8; neighbours 6 As at 2.44–2.60 Å, 8 V at 2.85–3.58 Å
V ×8; neighbours 5 As at 2.47–2.52 Å, 9 V at 2.74–3.37 Å
V ×8; neighbours 5 As at 2.49–2.54 Å, 11 V at 2.86–3.58 Å
As ×4; neighbours 6 V at 2.48–2.60 Å
As ×4; neighbours 6 V at 2.49–2.54 Å
As ×8; neighbours 7 V at 2.44–2.50 Å
As ×8; neighbours 8 V at 2.51–2.58 Å
Volume 103.6 Å³ per formula unit, formation energy -4.04 eV per formula unit

### V4As3
Space group C2/m (No. 12), 28 atoms in the conventional cell
Cell: a = 13.797 Å, b = 3.349 Å, c = 9.139 Å, β = 100.57 °
V ×4; neighbours 5 As at 2.46–2.50 Å, 9 V at 2.67–3.35 Å
V ×4; neighbours 6 As at 2.41–2.62 Å, 7 V at 2.94–3.49 Å
V ×4; neighbours 5 As at 2.51–2.56 Å, 11 V at 2.90–3.49 Å
V ×2; neighbours 6 As at 2.45–2.58 Å, 8 V at 3.24–3.35 Å
V ×2; neighbours 4 As at 2.50–2.58 Å, 10 V at 2.67–3.35 Å
As ×4; neighbours 8 V at 2.49–2.58 Å
As ×4; neighbours 6 V at 2.46–2.62 Å
As ×4; neighbours 7 V at 2.41–2.51 Å
Volume 103.8 Å³ per formula unit, formation energy -3.96 eV per formula unit

---

# Crystal structures (±1.2 kcal/mol per atom)

### V3As
Space group Pm-3n (No. 223), 8 atoms in the conventional cell
Cell: a = 4.722 Å
V ×6 at 0.5000 0.2500 0.0000; neighbours 10 V at 2.36–2.89 Å, 4 As at 2.64 Å
As ×2 at 0.5000 0.5000 0.5000; neighbours 12 V at 2.64 Å
Volume 52.6 Å³ per formula unit, formation energy -46 kcal/mol

### VAs2
Space group C2/m (No. 12), 12 atoms in the conventional cell
Cell: a = 9.037 Å, b = 3.241 Å, c = 7.473 Å, β = 119.71 °
V ×4 at 0.3449 0.5000 0.8050; neighbours 8 As at 2.53–2.64 Å, 3 V at 2.87–3.24 Å
As ×4 at 0.0958 0.5000 0.8933; neighbours 5 V at 2.59–2.64 Å
As ×4 at 0.1455 0.0000 0.5329; neighbours 3 As at 2.42–2.71 Å, 3 V at 2.53–2.57 Å
Volume 47.5 Å³ per formula unit, formation energy -32 kcal/mol